## Crystal structures (computed, from a machine-learned potential, ±0.7 kcal/mol per atom)

### SrMn2V2O8
Space group I4_1cd (No. 110), 104 atoms in the conventional cell
Cell: a = 12.387 Å, c = 8.659 Å
Sr ×8 at 0.5000 0.5000 0.2540; neighbours 10 O at 2.62–3.02 Å
Mn ×16 at 0.3308 0.3323 0.9603; neighbours 6 O at 2.10–2.20 Å
V ×16 at 0.7646 0.5791 0.3275; neighbours 4 O at 1.68–1.74 Å
O ×16 at 0.1402 0.4985 0.7403; neighbours 1 V at 1.72 Å, 1 Mn at 2.12 Å, 2 Sr at 2.68–2.87 Å
O ×16 at 0.8433 0.1665 0.7126; neighbours 1 V at 1.74 Å, 2 Mn at 2.15–2.17 Å, 1 Sr at 2.86 Å
O ×16 at 0.1540 0.6858 0.4512; neighbours 1 V at 1.73 Å, 2 Mn at 2.10–2.20 Å, 1 Sr at 3.02 Å
O ×16 at 0.3234 0.4993 0.9215; neighbours 1 V at 1.68 Å, 1 Mn at 2.10 Å, 1 Sr at 2.62 Å
Volume 166.1 Å³ per formula unit, formation energy -774 kcal/mol

### Sr2MnWO6
Space group Fm-3m (No. 225), 40 atoms in the conventional cell
Cell: a = 8.005 Å
Sr ×8 at 0.7500 0.2500 0.7500; neighbours 12 O at 2.83 Å
Mn ×4 at 0.5000 0.5000 0.0000; neighbours 6 O at 2.10 Å
W ×4 at 0.0000 0.0000 0.5000; neighbours 6 O at 1.91 Å
O ×24 at 0.7619 0.0000 0.5000; neighbours 1 W at 1.91 Å, 1 Mn at 2.10 Å, 4 Sr at 2.83 Å
Volume 128.2 Å³ per formula unit, formation energy -646 kcal/mol
Same arrangement of atoms: Rb2HgBiCl6, CsRb2SbCl6, Rb2NaTlCl6, Rb2AuIrF6

### Sr2MnWO6
Space group P2_1/c (No. 14), 20 atoms in the conventional cell
Cell: a = 5.646 Å, b = 5.659 Å, c = 9.767 Å, β = 125.24 °
Sr ×4 at 0.2461 0.0271 0.7506; neighbours 12 O at 2.51–3.29 Å
Mn ×2 at 0.5000 0.0000 0.5000; neighbours 6 O at 2.14 Å
W ×2 at 0.0000 0.0000 0.0000; neighbours 6 O at 1.92 Å
O ×4 at 0.1690 0.2686 0.9668; neighbours 1 W at 1.92 Å, 1 Mn at 2.15 Å, 4 Sr at 2.53–3.29 Å
O ×4 at 0.7644 0.2046 0.0315; neighbours 1 W at 1.92 Å, 1 Mn at 2.14 Å, 4 Sr at 2.53–3.28 Å
O ×4 at 0.2980 0.0122 0.2359; neighbours 1 W at 1.92 Å, 1 Mn at 2.14 Å, 4 Sr at 2.51–3.16 Å
Volume 127.4 Å³ per formula unit, formation energy -652 kcal/mol

### Sr2YMn2O7
Space group I2_12_12_1 (No. 24), 48 atoms in the conventional cell
Cell: a = 5.213 Å, b = 5.217 Å, c = 24.959 Å
Sr ×8 at 0.7470 0.5324 0.0752; neighbours 7 O at 2.55–3.02 Å
Y ×4 at 0.2419 0.0000 0.2500; neighbours 8 O at 2.19–2.65 Å
Mn ×8 at 0.2508 0.4921 0.1676; neighbours 5 O at 1.84–2.04 Å
O ×4 at 0.0000 0.7500 0.0002; neighbours 4 Sr at 2.55 Å
O ×4 at 0.0000 0.2500 0.1855; neighbours 2 Mn at 1.87 Å, 2 Y at 2.43 Å
O ×4 at 0.0000 0.2500 0.7954; neighbours 2 Mn at 2.03 Å, 2 Y at 2.19 Å
O ×4 at 0.5000 0.7500 0.1749; neighbours 2 Mn at 1.88 Å, 2 Y at 2.65 Å, 2 Sr at 3.02 Å
O ×4 at 0.5000 0.7500 0.8005; neighbours 2 Mn at 2.04 Å, 2 Y at 2.21 Å
O ×8 at 0.7549 0.0319 0.0942; neighbours 1 Mn at 1.84 Å, 4 Sr at 2.65–2.68 Å
Volume 169.7 Å³ per formula unit, formation energy -722 kcal/mol

### Sr2YMn2O7
Space group P2_1/m (No. 11), 24 atoms in the conventional cell
Cell: a = 5.468 Å, b = 5.396 Å, c = 10.054 Å, β = 105.42 °
Sr ×2 at 0.7522 0.7500 0.9990; neighbours 12 O at 2.55–2.93 Å
Sr ×2 at 0.5731 0.7500 0.6306; neighbours 9 O at 2.35–2.95 Å
Y ×2 at 0.0458 0.2500 0.6407; neighbours 9 O at 2.25–3.20 Å
Mn ×2 at 0.6498 0.2500 0.8035; neighbours 6 O at 1.91–1.94 Å
Mn ×2 at 0.1528 0.7500 0.8019; neighbours 6 O at 1.92–2.06 Å
O ×2 at 0.3874 0.7500 0.3908; neighbours 1 Mn at 1.91 Å, 2 Y at 2.31–3.20 Å, 3 Sr at 2.35–2.72 Å
O ×2 at 0.9809 0.2500 0.4099; neighbours 1 Mn at 2.06 Å, 3 Y at 2.25–2.74 Å, 2 Sr at 2.58–2.95 Å
O ×2 at 0.7136 0.2500 0.0012; neighbours 2 Mn at 1.92 Å, 4 Sr at 2.55–2.92 Å
O ×4 at 0.3783 0.0099 0.7813; neighbours 2 Mn at 1.92–1.94 Å, 1 Y at 2.37 Å, 3 Sr at 2.50–2.93 Å
O ×4 at 0.9122 0.4963 0.8110; neighbours 2 Mn at 1.92–1.94 Å, 1 Y at 2.43 Å, 3 Sr at 2.61–2.66 Å
Volume 143.0 Å³ per formula unit, formation energy -794 kcal/mol

### Sr2MnZrO6
Space group Fm-3m (No. 225), 40 atoms in the conventional cell
Cell: a = 7.884 Å
Sr ×8 at 0.2500 0.7500 0.2500; neighbours 12 O at 2.79 Å
Zr ×4 at 0.5000 0.5000 0.0000; neighbours 6 O at 2.05 Å
Mn ×4 at 0.0000 0.5000 0.0000; neighbours 6 O at 1.89 Å
O ×24 at 0.0000 0.5000 0.2395; neighbours 1 Mn at 1.89 Å, 1 Zr at 2.05 Å, 4 Sr at 2.79 Å
Volume 122.5 Å³ per formula unit, formation energy -719 kcal/mol
Same arrangement of atoms: Ba2CoWO6, K2LiIrF6, Rb2AgRhF6, Cs2CuCeI6

### MnTa2O6
Space group P2/c (No. 13), 36 atoms in the conventional cell
Cell: a = 7.041 Å, b = 5.726 Å, c = 10.714 Å, β = 104.68 °
Ta ×4 at 0.1639 0.3339 0.5785; neighbours 6 O at 1.91–2.24 Å
Ta ×2 at 0.0000 0.1505 0.2500; neighbours 6 O at 1.97–2.01 Å
Ta ×2 at 0.5000 0.3135 0.2500; neighbours 6 O at 1.84–2.11 Å
Mn ×4 at 0.6537 0.1833 0.5814; neighbours 6 O at 2.09–2.34 Å
O ×4 at 0.8613 0.8727 0.5648; neighbours 2 Ta at 1.91–1.98 Å, 1 Mn at 2.34 Å
O ×4 at 0.8817 0.3960 0.5502; neighbours 2 Ta at 1.96–2.04 Å, 1 Mn at 2.11 Å
O ×4 at 0.4387 0.4032 0.6206; neighbours 2 Ta at 1.91–2.11 Å, 1 Mn at 2.09 Å
O ×4 at 0.4857 0.8862 0.6139; neighbours 1 Ta at 1.84 Å, 2 Mn at 2.11–2.15 Å
O ×4 at 0.1682 0.8846 0.2170; neighbours 2 Ta at 1.94–2.01 Å, 1 Mn at 2.24 Å
O ×4 at 0.1992 0.3702 0.2192; neighbours 3 Ta at 1.97–2.24 Å
Volume 104.5 Å³ per formula unit, formation energy -602 kcal/mol

### MnTa2O6
Space group Pbcn (No. 60), 36 atoms in the conventional cell
Cell: a = 4.718 Å, b = 17.169 Å, c = 5.127 Å
Ta ×4 at 0.5000 0.7805 0.2500; neighbours 6 O at 1.93–2.03 Å
Ta ×4 at 0.5000 0.4454 0.2500; neighbours 6 O at 1.94–2.06 Å
Mn ×4 at 0.5000 0.1064 0.2500; neighbours 6 O at 2.05–2.31 Å
O ×8 at 0.7337 0.8704 0.1093; neighbours 2 Ta at 1.94–2.03 Å, 1 Mn at 2.18 Å
O ×8 at 0.7178 0.5341 0.0673; neighbours 2 Ta at 1.96–2.06 Å, 1 Mn at 2.05 Å
O ×8 at 0.7377 0.2118 0.0733; neighbours 2 Ta at 1.93–2.01 Å, 1 Mn at 2.31 Å
Volume 103.8 Å³ per formula unit, formation energy -604 kcal/mol